## Relaxed crystal structures (computed, ±3 kJ/mol per atom)

### Li2Co3NbO8
Space group R-3m (No. 166), 42 atoms in the conventional cell
Cell: a = 5.736 Å, c = 14.028 Å
Li ×6 at 0.6667 0.3333 0.4573
Nb ×3 at 0.6667 0.3333 0.8333
Co ×9 at 0.8333 0.6667 0.6667
O ×18 at 0.9751 0.4875 0.7438
O ×6 at 0.6667 0.3333 0.0682
Volume 133.3 Å³ per formula unit, formation energy -2586 kJ/mol

---

### AsN2O4
Space group P1 (No. 1), 28 atoms in the conventional cell
Cell: a = 4.648 Å, b = 9.680 Å, c = 10.283 Å, α = 89.33 °, β = 89.85 °, γ = 78.29 °
As ×1 at 0.2243 0.8653 0.8591
As ×1 at 0.3083 0.1380 0.3583
As ×1 at 0.8099 0.1365 0.1473
As ×1 at 0.7229 0.8711 0.6488
N ×1 at 0.3092 0.5153 0.0464
N ×1 at 0.1002 0.5496 0.6834
N ×1 at 0.7078 0.5603 0.7897
N ×1 at 0.8143 0.5004 0.4191
N ×1 at 0.1708 0.8811 0.4023
N ×1 at 0.3606 0.1192 0.9030
N ×1 at 0.8607 0.1253 0.5993
N ×1 at 0.6701 0.8810 0.1088
O ×1 at 0.8664 0.8529 0.8115
O ×1 at 0.6646 0.1534 0.3099
O ×1 at 0.1663 0.1507 0.1952
O ×1 at 0.3627 0.8615 0.6961
O ×1 at 0.7331 0.7580 0.1168
O ×1 at 0.7928 0.2487 0.5950
O ×1 at 0.2891 0.2417 0.9135
O ×1 at 0.2394 0.7584 0.3990
O ×1 at 0.1797 0.4296 0.6908
O ×1 at 0.1770 0.4727 0.1269
O ×1 at 0.6642 0.4755 0.3376
O ×1 at 0.7404 0.4420 0.8138
O ×1 at 0.1134 0.0592 0.8717
O ×1 at 0.4172 0.9446 0.3672
O ×1 at 0.9136 0.9423 0.1465
O ×1 at 0.6214 0.0657 0.6431
Volume 113.3 Å³ per formula unit, formation energy -206 kJ/mol